## Relaxed crystal structures (calculated, from a machine-learned potential, ±0.7 kcal/mol per atom)

### Rb3Fe2S4
Space group Pnma (No. 62), 36 atoms in the conventional cell
Cell: a = 7.354 Å, b = 11.076 Å, c = 11.883 Å
Rb ×8 at 0.5643 0.4266 0.1379
Rb ×4 at 0.5862 0.2500 0.7728
Fe ×8 at 0.5508 0.3758 0.4698
S ×8 at 0.6466 0.5541 0.3922
S ×4 at 0.7832 0.2500 0.5317
S ×4 at 0.9115 0.2500 0.1559
Volume 242.0 Å³ per formula unit, formation energy -223 kcal/mol

---

### RbFeS2
Space group C2/c (No. 15), 16 atoms in the conventional cell
Cell: a = 7.154 Å, b = 11.560 Å, c = 5.456 Å, β = 112.41 °
Rb ×4 at 0.5000 0.8560 0.2500
Fe ×4 at 0.5000 0.5033 0.7500
S ×8 at 0.8071 0.8929 0.8983
Volume 104.3 Å³ per formula unit, formation energy -90 kcal/mol